## Crystal structures (calculated, from a machine-learned potential, ±1.2 kcal/mol per atom)

### NiLa2FeO6
Space group P2_1/c (No. 14), 20 atoms in the conventional cell
Cell: a = 5.487 Å, b = 5.449 Å, c = 9.471 Å, β = 125.32 °
La ×4 at 0.7552 0.4767 0.2505; neighbours 12 O at 2.42–3.14 Å
Fe ×2 at 0.5000 0.5000 0.5000; neighbours 6 O at 1.96 Å
Ni ×2 at 0.0000 0.5000 0.0000; neighbours 6 O at 1.96 Å
O ×4 at 0.3144 0.5069 0.2500; neighbours 1 Fe at 1.96 Å, 1 Ni at 1.96 Å, 4 La at 2.42–3.08 Å
O ×4 at 0.2393 0.2754 0.9656; neighbours 1 Ni at 1.96 Å, 1 Fe at 1.97 Å, 4 La at 2.47–3.13 Å
O ×4 at 0.1913 0.7253 0.4655; neighbours 1 Fe at 1.96 Å, 1 Ni at 1.96 Å, 4 La at 2.46–3.14 Å
Volume 115.5 Å³ per formula unit, formation energy -612 kcal/mol

### La3NiSi3
Space group Imm2 (No. 44), 14 atoms in the conventional cell
Cell: a = 4.064 Å, b = 4.378 Å, c = 18.274 Å
La ×2 at 0.0000 0.5000 0.6844; neighbours 7 Si at 3.11–3.36 Å, 10 La at 3.86–4.38 Å
La ×2 at 0.5000 0.0000 0.8185; neighbours 2 Ni at 3.03 Å, 5 Si at 3.12–3.31 Å, 10 La at 3.86–4.38 Å
La ×2 at 0.0000 0.0000 0.9997; neighbours 8 Si at 3.17–3.34 Å, 4 Ni at 3.22 Å, 8 La at 3.88–4.38 Å
Si ×2 at 0.0000 0.5000 0.8682; neighbours 2 Ni at 2.36 Å, 7 La at 3.12–3.36 Å
Si ×2 at 0.5000 0.0000 0.6375; neighbours 2 Si at 2.50 Å, 7 La at 3.11–3.34 Å
Si ×2 at 0.0000 0.0000 0.5580; neighbours 1 Ni at 2.28 Å, 2 Si at 2.50 Å, 6 La at 3.17 Å
Ni ×2 at 0.5000 0.5000 0.9334; neighbours 3 Si at 2.28–2.36 Å, 6 La at 3.03–3.22 Å
Volume 162.6 Å³ per formula unit, formation energy -121 kcal/mol

### SmNS2O12
Space group P2_1/c (No. 14), 64 atoms in the conventional cell
Cell: a = 5.868 Å, b = 18.819 Å, c = 9.367 Å, β = 96.50 °
Sm ×4 at 0.1604 0.8841 0.7201; neighbours 8 O at 2.32–2.91 Å
S ×4 at 0.2465 0.7097 0.8804; neighbours 4 O at 1.41–1.64 Å
S ×4 at 0.6620 0.9060 0.7225; neighbours 4 O at 1.48 Å
N ×4 at 0.5807 0.7694 0.0291; neighbours 1 O at 1.33 Å
O ×4 at 0.2412 0.8351 0.2593; neighbours 1 S at 1.41 Å
O ×4 at 0.4600 0.9285 0.0654; neighbours 1 O at 1.20 Å
O ×4 at 0.1494 0.7195 0.3556; neighbours 1 S at 1.46 Å, 1 Sm at 2.33 Å
O ×4 at 0.5223 0.7782 0.4264; neighbours 1 N at 1.33 Å, 1 S at 1.64 Å
O ×4 at 0.5373 0.6597 0.2510; neighbours 1 S at 1.48 Å, 1 Sm at 2.35 Å
O ×4 at 0.4810 0.9609 0.7009; neighbours 1 S at 1.48 Å, 1 Sm at 2.40 Å
O ×4 at 0.7879 0.6025 0.0958; neighbours 1 S at 1.48 Å, 1 Sm at 2.37 Å
O ×4 at 0.8407 0.5780 0.3420; neighbours 1 S at 1.48 Å, 1 Sm at 2.41 Å
O ×4 at 0.1651 0.6786 0.0075; neighbours 1 S at 1.46 Å, 1 Sm at 2.32 Å
O ×4 at 0.2753 0.9291 0.9947; neighbours 1 O at 1.20 Å, 1 Sm at 2.72 Å
O ×4 at 0.8204 0.9165 0.2876; neighbours 1 O at 1.20 Å
O ×4 at 0.9412 0.9659 0.3285; neighbours 1 O at 1.20 Å, 1 Sm at 2.91 Å
Volume 256.9 Å³ per formula unit, formation energy -418 kcal/mol

### CeCrO3
Space group Pm-3m (No. 221), 5 atoms in the conventional cell
Cell: a = 3.839 Å
Ce ×1 at 0.5000 0.5000 0.5000; neighbours 12 O at 2.71 Å
Cr ×1 at 0.0000 0.0000 0.0000; neighbours 6 O at 1.92 Å
O ×3 at 0.5000 0.0000 0.0000; neighbours 2 Cr at 1.92 Å, 4 Ce at 2.71 Å
Volume 56.6 Å³ per formula unit, formation energy -357 kcal/mol

### NiH2SeO5
Space group C2/c (No. 15), 36 atoms in the conventional cell
Cell: a = 7.246 Å, b = 7.069 Å, c = 7.887 Å, β = 115.92 °
Ni ×4 at 0.5000 0.5000 0.5000; neighbours 6 O at 2.03–2.06 Å
H ×8 at 0.6130 0.1175 0.0070; neighbours 1 O at 0.98 Å
Se ×4 at 0.0000 0.3065 0.7500; neighbours 5 O at 1.64–1.84 Å
O ×4 at 0.0000 0.0661 0.7500; neighbours 1 Se at 1.70 Å, 2 Ni at 2.03 Å
O ×8 at 0.9010 0.2700 0.9268; neighbours 1 H at 0.98 Å, 1 Se at 1.84 Å, 1 Ni at 2.03 Å
O ×8 at 0.1908 0.4389 0.8914; neighbours 1 Se at 1.64 Å, 1 Ni at 2.06 Å
Volume 90.8 Å³ per formula unit, formation energy -194 kcal/mol

### BaInVWO6
Space group F-43m (No. 216), 40 atoms in the conventional cell
Cell: a = 7.945 Å
Ba ×4 at 0.5000 0.5000 0.5000; neighbours 12 O at 2.81 Å
V ×4 at 0.2500 0.2500 0.2500; neighbours 6 O at 2.04 Å
In ×4 at 0.5000 0.5000 0.0000; neighbours 12 O at 2.81 Å
W ×4 at 0.2500 0.7500 0.2500; neighbours 6 O at 1.94 Å
O ×24 at 0.4938 0.7500 0.2500; neighbours 1 W at 1.94 Å, 1 V at 2.04 Å, 2 In at 2.81 Å, 2 Ba at 2.81 Å
Volume 125.4 Å³ per formula unit, formation energy -543 kcal/mol